Z3ScN3 (P6_3/m), Z = Ca, Sr and Ba (computed, ±0.05 eV/atom)

| compound | a (Å) | c (Å) | volume per formula unit (Å³) | Z–N distance (Å) | energy of formation (eV/atom) |
| --- | --- | --- | --- | --- | --- |
| Ca3ScN3 | 7.512 | 4.999 | 122.1 | 2.43 | -0.917 |
| Sr3ScN3 | 7.912 | 5.344 | 144.9 | 2.57 | -0.785 |
| Ba3ScN3 | 8.335 | 5.673 | 170.7 | 2.66 | -0.696 |

---

Q3Sm (I4/mmm), Q = La, Pr, Pm, Gd, Tb, Dy, Ho and Er (±1.2 kcal/mol per atom)

- La3Sm: a 5.241 Å, c 10.454 Å, shortest distance from Q 3.70 Å, formation energy 3 kcal/mol
- Pr3Sm: a 5.102 Å, c 10.184 Å, shortest distance from Q 3.60 Å, formation energy 2 kcal/mol
- Pm3Sm: a 5.047 Å, c 10.097 Å, shortest distance from Q 3.57 Å, formation energy 1 kcal/mol
- Gd3Sm: a 5.046 Å, c 10.103 Å, shortest distance from Q 3.57 Å, formation energy 3 kcal/mol
- Tb3Sm: a 5.000 Å, c 9.996 Å, shortest distance from Q 3.54 Å, formation energy 2 kcal/mol
- Dy3Sm: a 4.975 Å, c 9.942 Å, shortest distance from Q 3.52 Å, formation energy 2 kcal/mol
- Ho3Sm: a 4.967 Å, c 9.912 Å, shortest distance from Q 3.51 Å, formation energy 2 kcal/mol
- Er3Sm: a 4.960 Å, c 9.886 Å, shortest distance from Q 3.50 Å, formation energy 3 kcal/mol

---

R3SnO (Pm-3m), R = Ca, Sr and Ba (±0.7 kcal/mol per atom)

| compound | a (Å) | volume per formula unit (Å³) | R–O distance (Å) | energy of formation (kcal/mol) |
| --- | --- | --- | --- | --- |
| Ca3SnO | 4.803 | 110.8 | 2.40 | -206 |
| Sr3SnO | 5.109 | 133.4 | 2.55 | -198 |
| Ba3SnO | 5.418 | 159.1 | 2.71 | -189 |

---

SrT3 (P6_3/mmc), T = La, Ce, Pr, Nd, Pm, Eu and Yb (±5 kJ/mol per atom)

| compound | a (Å) | c (Å) | formation energy (kJ/mol) |
| --- | --- | --- | --- |
| SrLa3 | 7.827 | 6.164 | 51 |
| SrCe3 | 7.644 | 6.011 | 80 |
| SrPr3 | 7.604 | 6.015 | 69 |
| SrNd3 | 7.580 | 5.989 | 71 |
| SrPm3 | 7.543 | 5.980 | 77 |
| SrEu3 | 8.266 | 6.730 | 5 |
| SrYb3 | 7.957 | 6.435 | 9 |